Relaxed crystal structures (computed, ±1.2 kcal/mol per atom)

TeO6
Space group C2/m (No. 12), 14 atoms in the conventional cell
Cell: a = 7.754 Å, b = 6.256 Å, c = 4.826 Å, β = 127.74 °
Te ×2 at 0.0000 0.0000 0.0000
O ×4 at 0.2741 0.5000 0.0081
O ×8 at 0.8561 0.2482 0.5933
Volume 92.6 Å³ per formula unit, formation energy 10 kcal/mol

KMg6CoO8
Space group P4/mmm (No. 123), 16 atoms in the conventional cell
Cell: a = 4.430 Å, c = 8.352 Å
K ×1 at 0.5000 0.5000 0.5000
Mg ×1 at 0.0000 0.0000 0.0000
Mg ×1 at 0.0000 0.0000 0.5000
Mg ×4 at 0.0000 0.5000 0.7464
Co ×1 at 0.5000 0.5000 0.0000
O ×2 at 0.5000 0.5000 0.7845
O ×2 at 0.0000 0.0000 0.7534
O ×2 at 0.0000 0.5000 0.0000
O ×2 at 0.0000 0.5000 0.5000
Volume 164.0 Å³ per formula unit, formation energy -888 kcal/mol
Same arrangement of atoms: Mg6ZnCdO8, Mg6CdCuO8, RbMg6CoO8, Mg6CdNiO8

Mg14HfMn
Space group P-6m2 (No. 187), 16 atoms in the conventional cell
Cell: a = 6.344 Å, c = 10.079 Å
Hf ×1 at 0.6667 0.3333 0.5000
Mg ×3 at 0.6650 0.8325 0.0000
Mg ×3 at 0.6736 0.8368 0.5000
Mg ×6 at 0.8287 0.1713 0.2486
Mg ×2 at 0.3333 0.6667 0.2560
Mn ×1 at 0.6667 0.3333 0.0000
Volume 351.2 Å³ per formula unit, formation energy 26 kcal/mol
Same arrangement of atoms: Mg14LaMo, Mg14VSb, LiMg14Ti, Mg14CdAl

Ce3Pt7Sb4
Space group C2/m (No. 12), 28 atoms in the conventional cell
Cell: a = 16.466 Å, b = 4.297 Å, c = 10.331 Å, β = 128.70 °
Ce ×4 at 0.8250 0.0000 0.3132
Ce ×2 at 0.0000 0.5000 0.0000
Sb ×4 at 0.1383 0.5000 0.4099
Sb ×4 at 0.3291 0.5000 0.9745
Pt ×4 at 0.3309 0.5000 0.7255
Pt ×4 at 0.0143 0.0000 0.3197
Pt ×4 at 0.1237 0.5000 0.8462
Pt ×2 at 0.0000 0.5000 0.5000
Volume 285.2 Å³ per formula unit, formation energy -312 kcal/mol

CaSeO3
Space group P2_1/c (No. 14), 20 atoms in the conventional cell
Cell: a = 6.354 Å, b = 6.766 Å, c = 8.123 Å, β = 127.02 °
Ca ×4 at 0.8496 0.8705 0.6250
Se ×4 at 0.6448 0.3367 0.4027
O ×4 at 0.6026 0.4152 0.1875
O ×4 at 0.0862 0.6856 0.9807
O ×4 at 0.2135 0.0269 0.9309
Volume 69.7 Å³ per formula unit, formation energy -248 kcal/mol

LiCo2Mn2O8
Space group C2/m (No. 12), 26 atoms in the conventional cell
Cell: a = 9.601 Å, b = 5.662 Å, c = 5.624 Å, β = 124.80 °
Li ×2 at 0.0000 0.5000 0.0000
Mn ×2 at 0.0000 0.0000 0.5000
Mn ×2 at 0.0000 0.0000 0.0000
Co ×4 at 0.2500 0.7500 0.5000
O ×4 at 0.2605 0.5000 0.7284
O ×8 at 0.4896 0.2736 0.7414
O ×4 at 0.2398 0.0000 0.7127
Volume 125.5 Å³ per formula unit, formation energy -471 kcal/mol

VNi15Al4
Space group P4/mmm (No. 123), 20 atoms in the conventional cell
Cell: a = 3.543 Å, c = 17.689 Å
Al ×2 at 0.5000 0.5000 0.2011
Al ×2 at 0.5000 0.5000 0.3999
V ×1 at 0.5000 0.5000 0.0000
Ni ×1 at 0.0000 0.0000 0.0000
Ni ×2 at 0.0000 0.0000 0.1989
Ni ×2 at 0.0000 0.0000 0.3997
Ni ×4 at 0.0000 0.5000 0.0980
Ni ×4 at 0.0000 0.5000 0.2997
Ni ×2 at 0.0000 0.5000 0.5000
Volume 222.0 Å³ per formula unit, formation energy -184 kcal/mol

Fe2CoGa
Space group Fm-3m (No. 225), 16 atoms in the conventional cell
Cell: a = 5.768 Å
Ga ×4 at 0.5000 0.0000 0.0000
Fe ×8 at 0.2500 0.2500 0.7500
Co ×4 at 0.0000 0.5000 0.5000
Volume 48.0 Å³ per formula unit, formation energy -6 kcal/mol
Same arrangement of atoms: Hf2OsZn, BeTiCu2, Sc2OsPt, ScAu2In

---

### Hf2VIr
Space group P4/mmm (No. 123), 4 atoms in the conventional cell
Cell: a = 4.589 Å, c = 3.281 Å
Hf ×2 at 0.5000 0.0000 0.0000; neighbours 4 V at 2.82 Å, 4 Ir at 2.82 Å, 6 Hf at 3.25–3.28 Å
V ×1 at 0.5000 0.5000 0.5000; neighbours 8 Hf at 2.82 Å, 4 Ir at 3.25 Å, 2 V at 3.28 Å
Ir ×1 at 0.0000 0.0000 0.5000; neighbours 8 Hf at 2.82 Å, 4 V at 3.25 Å, 2 Ir at 3.28 Å
Volume 69.1 Å³ per formula unit, formation energy -46 kcal/mol

---

### Li3Mn4F15
Space group Pnma (No. 62), 88 atoms in the conventional cell
Cell: a = 17.779 Å, b = 3.885 Å, c = 16.802 Å
Li ×4 at 0.7622 0.7500 0.3199; neighbours 5 F at 1.86–2.09 Å
Li ×4 at 0.4418 0.7500 0.4967; neighbours 5 F at 1.93–2.25 Å
Li ×4 at 0.4444 0.7500 0.0795; neighbours 5 F at 1.81–2.10 Å
Mn ×4 at 0.7312 0.7500 0.6859; neighbours 6 F at 1.80–2.05 Å
Mn ×4 at 0.7928 0.7500 0.4781; neighbours 6 F at 1.76–2.03 Å
Mn ×4 at 0.4388 0.7500 0.8624; neighbours 6 F at 1.81–2.05 Å
Mn ×4 at 0.5215 0.7500 0.6479; neighbours 6 F at 1.77–2.01 Å
F ×4 at 0.7110 0.7500 0.4188; neighbours 1 Mn at 1.76 Å, 1 Li at 1.89 Å
F ×4 at 0.4691 0.7500 0.3657; neighbours 2 Mn at 1.96 Å, 1 Li at 2.25 Å
F ×4 at 0.7067 0.7500 0.9886; neighbours 2 Mn at 1.95 Å
F ×4 at 0.5532 0.7500 0.1286; neighbours 2 Mn at 1.95 Å, 1 Li at 2.10 Å
F ×4 at 0.2646 0.7500 0.3046; neighbours 2 Mn at 1.95 Å, 1 Li at 2.09 Å
F ×4 at 0.7372 0.7500 0.7927; neighbours 1 Mn at 1.80 Å, 2 Li at 2.00 Å
F ×4 at 0.3501 0.7500 0.1201; neighbours 2 Li at 1.81–1.86 Å, 1 Mn at 1.94 Å
F ×4 at 0.5272 0.7500 0.9173; neighbours 1 Mn at 1.82 Å, 2 Li at 2.01 Å
F ×4 at 0.3878 0.7500 0.9717; neighbours 2 Mn at 1.89–2.05 Å, 1 Li at 2.07 Å
F ×4 at 0.7296 0.7500 0.5784; neighbours 2 Mn at 1.81–2.03 Å
F ×4 at 0.6197 0.7500 0.6865; neighbours 2 Mn at 1.86–1.98 Å
F ×4 at 0.4877 0.7500 0.7591; neighbours 2 Mn at 1.94–1.96 Å
F ×4 at 0.3463 0.7500 0.8168; neighbours 2 Mn at 1.81–2.05 Å
F ×4 at 0.5506 0.7500 0.5325; neighbours 1 Mn at 2.01 Å, 3 Li at 2.01–2.03 Å
F ×4 at 0.4282 0.7500 0.6108; neighbours 1 Mn at 1.77 Å, 1 Li at 1.93 Å
Volume 290.1 Å³ per formula unit, formation energy -1421 kcal/mol

---

### Li4NiFe3O8
Space group P1 (No. 1), 16 atoms in the conventional cell
Cell: a = 5.003 Å, b = 5.453 Å, c = 6.353 Å, α = 89.97 °, β = 89.96 °, γ = 89.97 °
Li ×1 at 0.0062 0.0809 0.3755; neighbours 4 O at 1.95–1.98 Å
Li ×1 at 0.5032 0.4187 0.8763; neighbours 4 O at 1.96–1.99 Å
Li ×1 at 0.0062 0.5847 0.1236; neighbours 4 O at 1.96–1.98 Å
Li ×1 at 0.5034 0.9169 0.6247; neighbours 4 O at 1.97 Å
Fe ×1 at 0.0010 0.0837 0.8772; neighbours 4 O at 1.86 Å
Fe ×1 at 0.5008 0.4151 0.3707; neighbours 4 O at 1.86 Å
Fe ×1 at 0.0001 0.5844 0.6255; neighbours 4 O at 1.86 Å
Ni ×1 at 0.5025 0.9154 0.1272; neighbours 4 O at 1.84 Å
O ×1 at 0.6273 0.0727 0.8872; neighbours 1 Ni at 1.86 Å, 1 Fe at 1.87 Å, 2 Li at 1.97–1.99 Å
O ×1 at 0.6104 0.0888 0.3629; neighbours 1 Ni at 1.85 Å, 1 Fe at 1.86 Å, 2 Li at 1.98 Å
O ×1 at 0.1089 0.4110 0.8645; neighbours 2 Fe at 1.87 Å, 2 Li at 1.97 Å
O ×1 at 0.1268 0.4266 0.3843; neighbours 2 Fe at 1.87 Å, 2 Li at 1.96–1.98 Å
O ×1 at 0.6264 0.5713 0.6136; neighbours 2 Fe at 1.87 Å, 2 Li at 1.96–1.98 Å
O ×1 at 0.6105 0.5921 0.1340; neighbours 1 Ni at 1.84 Å, 1 Fe at 1.87 Å, 2 Li at 1.97 Å
O ×1 at 0.1085 0.9109 0.6363; neighbours 2 Fe at 1.86 Å, 2 Li at 1.97 Å
O ×1 at 0.1315 0.9268 0.1164; neighbours 1 Ni at 1.86 Å, 1 Fe at 1.86 Å, 2 Li at 1.95–1.97 Å
Volume 173.4 Å³ per formula unit, formation energy -663 kcal/mol